Crystal structures of V3O2F5 (computed, ±7 meV/atom)

a) Pnma, 96.9 Å³ per formula unit, energy above the lowest 0 meV/atom; a = 4.978 Å, b = 16.271 Å, c = 4.784 Å
   V (0.077, 0.250, 0.947): 4 F at 1.96–2.55 Å, 4 O at 2.02 Å
   V (0.136, 0.095, 0.547): 5 F at 1.97–2.18 Å, 2 O at 2.02 Å
   O (0.142, 0.672, 0.289): 4 V at 2.02 Å
   F (0.035, 0.613, 0.820): 3 V at 1.97–2.55 Å
   F (0.174, 0.523, 0.336): 3 V at 2.01–2.18 Å
   F (0.237, 0.250, 0.321): 2 V at 1.96–2.03 Å

b) Immm, 154.0 Å³ per formula unit, energy above the lowest 63 meV/atom; a = 6.223 Å, b = 7.388 Å, c = 13.398 Å
   V (0.000, 0.500, 0.116): 2 O at 1.90 Å, 4 F at 1.97–2.08 Å
   V (0.250, 0.750, 0.250): 2 O at 1.92 Å, 4 F at 1.94–2.08 Å
   O (0.727, 0.000, 0.289): 3 V at 1.90–1.92 Å
   F (0.694, 0.000, 0.500): 2 V at 1.97 Å
   F (0.000, 0.225, 0.148): 3 V at 2.08 Å
   F (0.000, 0.721, 0.336): 2 V at 1.94 Å

* * *

Crystal structures of V3O5F (±1.4 kcal/mol)

1) P1, 90.9 Å³ per formula unit, energy above the lowest 3.8 kcal/mol
   V: 4 to 6 O at 1.77–2.04 Å, 0 to 2 F at 2.02–2.13 Å, 0 to 1 V at 2.83 Å
   O: 3 V at 1.77–2.04 Å
   F: 3 V at 2.02–2.13 Å

2) P1, 90.7 Å³ per formula unit, energy above the lowest 4.4 kcal/mol
   V: 4 to 6 O at 1.78–2.07 Å, 0 to 2 F at 2.03–2.14 Å
   O: 3 V at 1.78–2.07 Å
   F: 3 V at 2.03–2.14 Å

3) Pm, 91.1 Å³ per formula unit, energy above the lowest 0.0 kcal/mol
   V: 5 O at 1.70–2.07 Å, 1 F at 2.07–2.13 Å
   O: 3 V at 1.70–2.07 Å
   F: 3 V at 2.07–2.13 Å

* * *

Relaxed crystal structure (±0.03 eV/atom)

### Li2V2OF6
Space group P-1 (No. 2), 22 atoms in the conventional cell
Cell: a = 5.970 Å, b = 6.367 Å, c = 7.607 Å, α = 101.93 °, β = 110.33 °, γ = 104.42 °
Li ×2; neighbours 4 F at 1.88–1.94 Å
Li ×2; neighbours 4 F at 1.80–1.94 Å
V ×2; neighbours 4 F at 1.84–2.08 Å, 2 O at 1.94–1.98 Å
V ×2; neighbours 1 O at 1.84 Å, 5 F at 1.90–2.09 Å
O ×2; neighbours 3 V at 1.84–1.98 Å
F ×2; neighbours 1 Li at 1.80 Å, 1 V at 1.84 Å
F ×2; neighbours 2 Li at 1.88–1.90 Å, 1 V at 1.93 Å
F ×2; neighbours 1 Li at 1.94 Å, 2 V at 2.03 Å
F ×2; neighbours 2 Li at 1.88 Å, 1 V at 1.90 Å
F ×2; neighbours 2 Li at 1.90–1.94 Å, 1 V at 1.95 Å
F ×2; neighbours 3 V at 2.03–2.09 Å
Volume 124.3 Å³ per formula unit, formation energy −3.040 eV/atom

* * *

Crystal structures of Li11V6O5F19 (±30 kJ/mol)

A) P1, 412.8 Å³ per formula unit, energy above the lowest 0.8 kJ/mol; a = 4.946 Å, b = 5.325 Å, c = 15.852 Å, α = 98.6 °, β = 90.3 °, γ = 90.5 °
   Li: 4 to 5 F at 1.82–2.35 Å, 0 to 1 O at 1.94–2.22 Å
   V: 1 to 2 O at 1.84–1.89 Å, 4 to 5 F at 1.87–2.09 Å
   O: 2 V at 1.84–1.89 Å, 2 Li at 1.94–2.22 Å
   F: 0 to 3 Li at 1.82–2.35 Å, 1 to 2 V at 1.87–2.09 Å

B) P1, 417.4 Å³ per formula unit, energy above the lowest 20.0 kJ/mol; a = 4.865 Å, b = 5.498 Å, c = 15.821 Å, α = 80.7 °, β = 89.4 °, γ = 89.0 °
   Li: 2 to 5 F at 1.79–2.32 Å, 0 to 2 O at 1.91–2.02 Å
   V: 1 to 2 O at 1.85–1.96 Å, 4 to 5 F at 1.88–2.13 Å
   O: 2 V at 1.85–1.96 Å, 2 Li at 1.91–2.02 Å
   F: 0 to 3 Li at 1.79–2.32 Å, 1 to 2 V at 1.88–2.13 Å

C) P1, 425.1 Å³ per formula unit, energy above the lowest 24.3 kJ/mol; a = 4.924 Å, b = 5.462 Å, c = 16.020 Å, α = 80.6 °, β = 89.9 °, γ = 89.6 °
   Li: 3 to 4 F at 1.78–2.03 Å, 0 to 1 O at 1.92–1.98 Å
   V: 1 to 2 O at 1.86–1.94 Å, 4 to 5 F at 1.91–2.15 Å
   O: 2 V at 1.86–1.94 Å, 2 Li at 1.92–1.98 Å
   F: 0 to 2 Li at 1.78–2.03 Å, 1 to 2 V at 1.91–2.15 Å

D) P1, 418.7 Å³ per formula unit, energy above the lowest 29.5 kJ/mol; a = 4.951 Å, b = 5.395 Å, c = 15.867 Å, α = 98.8 °, β = 90.2 °, γ = 91.6 °
   Li: 2 to 5 F at 1.80–2.32 Å, 0 to 2 O at 1.94–2.16 Å
   V: 1 to 2 O at 1.85–1.93 Å, 4 to 5 F at 1.89–2.10 Å
   O: 2 V at 1.85–1.93 Å, 2 Li at 1.94–2.16 Å
   F: 1 to 3 Li at 1.80–2.32 Å, 1 to 2 V at 1.89–2.10 Å

E) P1, 419.6 Å³ per formula unit, energy above the lowest 29.4 kJ/mol; a = 4.882 Å, b = 5.507 Å, c = 15.821 Å, α = 80.8 °, β = 88.6 °, γ = 89.1 °
   Li: 2 to 5 F at 1.80–2.16 Å, 0 to 2 O at 1.93–2.00 Å
   V: 1 to 2 O at 1.83–1.94 Å, 4 to 5 F at 1.88–2.19 Å
   O: 2 V at 1.83–1.94 Å, 1 to 2 Li at 1.93–2.00 Å
   F: 0 to 3 Li at 1.80–2.16 Å, 1 to 2 V at 1.88–2.19 Å

F) P1, 413.7 Å³ per formula unit, energy above the lowest 0.0 kJ/mol; a = 4.928 Å, b = 5.408 Å, c = 15.671 Å, α = 97.8 °, β = 90.8 °, γ = 90.7 °
   Li: 3 to 5 F at 1.82–2.37 Å, 0 to 2 O at 1.90–2.16 Å
   V: 1 to 2 O at 1.84–1.89 Å, 4 to 5 F at 1.89–2.20 Å
   O: 2 V at 1.84–1.89 Å, 2 Li at 1.90–2.16 Å
   F: 1 to 2 V at 1.89–2.20 Å, 0 to 4 Li at 1.82–2.37 Å

* * *

Crystal structures of LiV4OF11 (±3 kcal/mol)

1) P1, 200.5 Å³ per formula unit, relative energy 0.3 kcal/mol; a = 5.069 Å, b = 5.352 Å, c = 16.919 Å, α = 87.9 °, β = 81.6 °, γ = 62.1 °
   Li: 4 to 5 F at 1.89–2.25 Å, 1 O at 1.96–2.22 Å
   V: 0 to 1 O at 1.78–1.82 Å, 5 to 6 F at 1.90–2.05 Å
   O: 2 V at 1.78–1.82 Å, 1 Li at 1.96–2.22 Å
   F: 2 V at 1.90–2.05 Å, 0 to 1 Li at 1.89–2.25 Å
2) P-1, 200.2 Å³ per formula unit, relative energy 0.2 kcal/mol; a = 5.090 Å, b = 5.355 Å, c = 16.879 Å, α = 84.5 °, β = 81.4 °, γ = 61.7 °
   Li: 5 F at 1.90–2.28 Å, 1 O at 1.97 Å
   V: 0 to 1 O at 1.80–1.82 Å, 5 to 6 F at 1.91–2.05 Å
   O: 2 V at 1.80–1.82 Å, 1 Li at 1.97 Å
   F: 2 V at 1.91–2.05 Å, 0 to 1 Li at 1.90–2.28 Å
3) C2, 200.8 Å³ per formula unit, relative energy 0.0 kcal/mol; a = 9.450 Å, b = 5.099 Å, c = 17.192 Å, β = 104.2 °
   Li: 5 F at 1.91–2.29 Å, 1 O at 1.97 Å
   V: 0 to 1 O at 1.80 Å, 5 to 6 F at 1.90–2.05 Å
   O: 2 V at 1.80 Å, 1 Li at 1.97 Å
   F: 2 V at 1.90–2.05 Å, 0 to 1 Li at 1.91–2.29 Å
4) P1, 200.0 Å³ per formula unit, relative energy 0.5 kcal/mol; a = 5.355 Å, b = 8.966 Å, c = 8.983 Å, α = 68.5 °, β = 86.6 °, γ = 85.8 °
   Li: 4 to 5 F at 1.90–2.30 Å, 1 O at 1.94–1.98 Å
   V: 5 to 6 F at 1.90–2.03 Å, 0 to 1 O at 1.81 Å
   O: 2 V at 1.81 Å, 1 Li at 1.94–1.98 Å
   F: 2 V at 1.90–2.03 Å, 0 to 1 Li at 1.90–2.30 Å
5) P2, 199.6 Å³ per formula unit, relative energy 4.4 kcal/mol; a = 5.380 Å, b = 5.106 Å, c = 7.294 Å, β = 94.8 °
   Li: 2 F at 1.87 Å, 1 O at 1.91 Å
   V: 5 to 6 F at 1.91–2.03 Å, 0 to 1 O at 1.83 Å
   O: 2 V at 1.83 Å, 1 Li at 1.91 Å
   F: 2 V at 1.91–2.03 Å, 0 to 1 Li at 1.87 Å
6) P-1, 199.7 Å³ per formula unit, relative energy 5.1 kcal/mol; a = 5.054 Å, b = 5.394 Å, c = 16.724 Å, α = 88.6 °, β = 81.9 °, γ = 62.4 °
   Li: 1 O at 1.91 Å, 5 F at 1.96–2.23 Å
   V: 0 to 1 O at 1.79–1.85 Å, 5 to 6 F at 1.89–2.08 Å
   O: 2 V at 1.79–1.85 Å, 1 Li at 1.91 Å
   F: 2 V at 1.89–2.08 Å, 0 to 1 Li at 1.96–2.23 Å
7) P1, 198.9 Å³ per formula unit, relative energy 2.5 kcal/mol; a = 5.048 Å, b = 5.385 Å, c = 8.699 Å, α = 73.4 °, β = 89.7 °, γ = 62.5 °
   Li: 1 O at 1.94 Å, 5 F at 1.95–2.20 Å
   V: 5 to 6 F at 1.89–2.07 Å, 0 to 1 O at 1.80–1.83 Å
   O: 2 V at 1.80–1.83 Å, 1 Li at 1.94 Å
   F: 2 V at 1.89–2.07 Å, 0 to 1 Li at 1.95–2.20 Å
8) C2, 199.2 Å³ per formula unit, relative energy 4.9 kcal/mol; a = 9.550 Å, b = 5.046 Å, c = 17.005 Å, β = 103.6 °
   Li: 1 O at 1.91 Å, 5 F at 1.95–2.24 Å
   V: 5 to 6 F at 1.89–2.08 Å, 0 to 1 O at 1.79–1.86 Å
   O: 2 V at 1.79–1.86 Å, 1 Li at 1.91 Å
   F: 2 V at 1.89–2.08 Å, 0 to 1 Li at 1.95–2.24 Å

* * *

Crystal structures of Li3V3O3F5 (±2 kcal/mol)

1) P1, 149.9 Å³ per formula unit, relative energy 28.7 kcal/mol
   Li: 1 to 3 O at 1.89–2.16 Å, 2 to 3 F at 1.93–2.16 Å
   V: 1 to 3 O at 1.83–2.01 Å, 3 to 5 F at 2.00–2.16 Å
   O: 2 V at 1.83–2.01 Å, 2 Li at 1.89–2.16 Å
   F: 2 to 3 V at 2.00–2.16 Å, 1 to 2 Li at 1.93–2.16 Å
2) Cm, 148.3 Å³ per formula unit, relative energy 0.0 kcal/mol
   Li: 1 to 2 O at 1.91–1.99 Å, 2 to 5 F at 1.94–2.17 Å
   V: 2 to 3 O at 1.89–2.07 Å, 3 to 4 F at 2.06–2.11 Å, 0 to 1 V at 2.81 Å
   O: 1 to 2 Li at 1.91–1.99 Å, 2 to 3 V at 1.89–2.07 Å
   F: 2 Li at 1.94–2.17 Å, 2 V at 2.06–2.11 Å

* * *

Relaxed crystal structures (±0.05 eV per atom)

MgV4O4F8
Space group P1 (No. 1), 17 atoms in the conventional cell
Cell: a = 4.996 Å, b = 5.223 Å, c = 7.569 Å, α = 95.29 °, β = 90.29 °, γ = 91.15 °
Mg ×1 at 0.0084 0.5952 0.2114; neighbours 3 O at 1.94–2.18 Å, 3 F at 1.97–2.11 Å
V ×1 at 0.4786 0.5109 0.5012; neighbours 2 O at 1.82–2.15 Å, 4 F at 1.90–2.10 Å
V ×1 at 0.4860 0.4833 0.9888; neighbours 4 F at 1.87–2.06 Å, 2 O at 1.92–2.01 Å
V ×1 at 0.9989 0.0192 0.5159; neighbours 2 O at 1.64–2.04 Å, 4 F at 1.92–2.02 Å
V ×1 at 0.9932 0.9977 0.9883; neighbours 2 O at 1.73–1.86 Å, 4 F at 1.90–2.10 Å
O ×1 at 0.1846 0.6837 0.4388; neighbours 2 V at 1.82–2.04 Å, 1 Mg at 1.94 Å
O ×1 at 0.1751 0.3025 0.0655; neighbours 2 V at 1.86–1.92 Å, 1 Mg at 2.00 Å
O ×1 at 0.8140 0.7092 0.9730; neighbours 2 V at 1.73–2.01 Å, 1 Mg at 2.18 Å
O ×1 at 0.8212 0.2799 0.5442; neighbours 2 V at 1.64–2.15 Å
F ×1 at 0.1326 0.9991 0.7559; neighbours 2 V at 1.90–1.94 Å
F ×1 at 0.2951 0.8003 0.0740; neighbours 2 V at 1.98 Å, 1 Mg at 2.11 Å
F ×1 at 0.3272 0.1747 0.4452; neighbours 2 V at 1.91 Å
F ×1 at 0.3759 0.5079 0.7545; neighbours 2 V at 1.87–1.99 Å
F ×1 at 0.6335 0.4873 0.2431; neighbours 1 Mg at 1.97 Å, 2 V at 2.06–2.10 Å
F ×1 at 0.7050 0.7972 0.5748; neighbours 2 V at 1.90–1.93 Å
F ×1 at 0.6871 0.1771 0.9192; neighbours 2 V at 1.90–1.94 Å
F ×1 at 0.8962 0.9747 0.2563; neighbours 2 V at 2.02–2.10 Å, 1 Mg at 2.07 Å
Volume 196.6 Å³ per formula unit, formation energy -49.52 eV per formula unit

ZnCoTe3O8
Space group C2 (No. 5), 52 atoms in the conventional cell
Cell: a = 12.599 Å, b = 5.182 Å, c = 11.631 Å, β = 99.10 °
Zn ×4 at 0.7286 0.2063 0.0966; neighbours 5 O at 2.00–2.18 Å
Co ×4 at 0.7708 0.2973 0.3989; neighbours 6 O at 2.02–2.30 Å
Te ×2 at 0.0000 0.6540 0.5000; neighbours 4 O at 1.87–2.08 Å
Te ×2 at 0.5000 0.8547 0.0000; neighbours 4 O at 1.87–2.08 Å
Te ×4 at 0.6355 0.8048 0.3070; neighbours 4 O at 1.87–2.33 Å
Te ×4 at 0.8640 0.6941 0.1970; neighbours 4 O at 1.88–2.29 Å
O ×4 at 0.5796 0.0801 0.1055; neighbours 1 Te at 1.87 Å, 1 Zn at 2.00 Å
O ×4 at 0.9207 0.4282 0.3940; neighbours 1 Te at 1.87 Å, 1 Co at 2.02 Å
O ×4 at 0.7382 0.5069 0.2223; neighbours 2 Te at 1.92–2.33 Å, 1 Zn at 2.13 Å, 1 Co at 2.30 Å
O ×4 at 0.7642 0.9806 0.2847; neighbours 2 Te at 1.91–2.29 Å, 1 Co at 2.10 Å
O ×4 at 0.6940 0.6245 0.4418; neighbours 1 Te at 1.87 Å, 2 Co at 2.04 Å
O ×4 at 0.8010 0.8701 0.0625; neighbours 1 Te at 1.88 Å, 2 Zn at 2.02–2.03 Å
O ×4 at 0.6141 0.1201 0.3901; neighbours 2 Te at 1.94–2.08 Å, 1 Co at 2.16 Å
O ×4 at 0.8868 0.3826 0.1114; neighbours 2 Te at 1.94–2.08 Å, 1 Zn at 2.18 Å
Volume 187.4 Å³ per formula unit, formation energy -17.04 eV per formula unit

Rh3Sn
Space group I4/mmm (No. 139), 8 atoms in the conventional cell
Cell: a = 3.972 Å, c = 7.534 Å
Sn ×2 at 0.0000 0.0000 0.0000; neighbours 12 Rh at 2.74–2.81 Å
Rh ×4 at 0.0000 0.5000 0.2500; neighbours 8 Rh at 2.74–2.81 Å, 4 Sn at 2.74 Å
Rh ×2 at 0.0000 0.0000 0.5000; neighbours 8 Rh at 2.74 Å, 4 Sn at 2.81 Å
Volume 59.4 Å³ per formula unit, formation energy -1.22 eV per formula unit
Same arrangement of atoms: Rb3Sm, CaAg3, Mg3Cd, AuGa3

* * *

Crystal structures of Li3V2F9 (±9 kJ/mol)

a) C2, 181.8 Å³ per formula unit, relative energy 60.3 kJ/mol; a = 9.768 Å, b = 5.137 Å, c = 7.305 Å, β = 97.2 °
   Li: 3 to 4 F at 1.81–2.16 Å
   V: 6 F at 1.85–2.00 Å
   F: 1 to 2 V at 1.85–2.00 Å, 0 to 2 Li at 1.81–2.16 Å
b) Cc, 148.4 Å³ per formula unit, relative energy 0.0 kJ/mol; a = 8.593 Å, b = 4.976 Å, c = 13.881 Å, β = 90.3 °
   Li: 6 F at 1.88–2.17 Å
   V: 6 F at 1.86–2.04 Å, 1 V at 2.83 Å
   F: 1 to 2 V at 1.86–2.04 Å, 1 to 3 Li at 1.88–2.17 Å